AcA3 in I4/mmm (No. 139): A = Ce, Pr, Nd, Sm, Tb and Dy (calculated, from a machine-learned potential, ±0.07 eV per atom)

{"compound": "AcCe3", "a (Å)": "5.218", "c (Å)": "10.408", "energy of formation (eV per formula unit)": "0.14"}
{"compound": "AcPr3", "a (Å)": "5.237", "c (Å)": "10.445", "energy of formation (eV per formula unit)": "0.12"}
{"compound": "AcNd3", "a (Å)": "5.214", "c (Å)": "10.397", "energy of formation (eV per formula unit)": "0.13"}
{"compound": "AcSm3", "a (Å)": "5.195", "c (Å)": "10.316", "energy of formation (eV per formula unit)": "0.14"}
{"compound": "AcTb3", "a (Å)": "5.152", "c (Å)": "10.203", "energy of formation (eV per formula unit)": "0.22"}
{"compound": "AcDy3", "a (Å)": "5.125", "c (Å)": "10.132", "energy of formation (eV per formula unit)": "0.22"}